# Relaxed crystal structure (computed, from a machine-learned potential, ±0.7 kcal/mol per atom)

### Li9Fe5Si2O16
Space group P2/m (No. 10), 32 atoms in the conventional cell
Cell: a = 4.988 Å, b = 11.415 Å, c = 5.016 Å, β = 109.41 °
Li ×2 at 0.0000 0.3856 0.5000; neighbours 6 O at 2.08–2.31 Å
Li ×2 at 0.0000 0.1254 0.5000; neighbours 6 O at 2.08–2.27 Å
Li ×2 at 0.5000 0.2601 0.5000; neighbours 6 O at 1.99–2.15 Å
Li ×1 at 0.5000 0.0000 0.5000; neighbours 6 O at 2.07–2.11 Å
Li ×1 at 0.0000 0.5000 0.0000; neighbours 6 O at 2.03–2.07 Å
Li ×1 at 0.5000 0.5000 0.5000; neighbours 6 O at 2.04–2.06 Å
Fe ×2 at 0.0000 0.2615 0.0000; neighbours 6 O at 1.94–2.05 Å
Fe ×1 at 0.0000 0.0000 0.0000; neighbours 6 O at 2.00–2.01 Å
Fe ×2 at 0.5000 0.1292 0.0000; neighbours 6 O at 2.00–2.05 Å
Si ×2 at 0.5000 0.3833 0.0000; neighbours 6 O at 1.77–1.86 Å
O ×4 at 0.7214 0.3755 0.7874; neighbours 1 Si at 1.77 Å, 1 Fe at 1.94 Å, 4 Li at 1.99–2.31 Å
O ×4 at 0.7587 0.1277 0.7681; neighbours 3 Fe at 2.00–2.05 Å, 3 Li at 2.08–2.15 Å
O ×4 at 0.7288 0.2672 0.2223; neighbours 1 Si at 1.86 Å, 2 Fe at 2.02–2.05 Å, 3 Li at 2.08–2.27 Å
O ×2 at 0.7416 0.0000 0.2350; neighbours 3 Fe at 2.01 Å, 3 Li at 2.07 Å
O ×2 at 0.7075 0.5000 0.2117; neighbours 2 Si at 1.80 Å, 4 Li at 2.04–2.13 Å
Volume 269.3 Å³ per formula unit, formation energy -1654 kcal/mol

Li2Fe3SnO8
Space group P-1 (No. 2), 28 atoms in the conventional cell
Cell: a = 5.882 Å, b = 6.039 Å, c = 8.423 Å, α = 88.41 °, β = 89.48 °, γ = 89.94 °
Li ×2 at 0.7430 0.4986 0.6255; neighbours 4 O at 1.96–2.06 Å
Li ×2 at 0.2447 0.0006 0.1292; neighbours 4 O at 1.89–2.13 Å
Fe ×1 at 0.5000 0.5000 0.0000; neighbours 6 O at 1.99–2.04 Å
Fe ×1 at 0.5000 0.0000 0.5000; neighbours 6 O at 2.00–2.07 Å
Fe ×1 at 0.0000 0.5000 0.0000; neighbours 6 O at 1.86–1.91 Å
Fe ×2 at 0.7516 0.2475 0.2533; neighbours 6 O at 1.96–2.07 Å
Fe ×1 at 0.0000 0.0000 0.5000; neighbours 6 O at 2.00–2.02 Å
Sn ×2 at 0.7529 0.7506 0.2504; neighbours 6 O at 2.04–2.09 Å
O ×2 at 0.7498 0.2248 0.4859; neighbours 3 Fe at 1.96–2.00 Å, 1 Li at 2.06 Å
O ×2 at 0.2309 0.7113 0.9915; neighbours 3 Fe at 1.86–2.07 Å, 1 Li at 2.13 Å
O ×2 at 0.9818 0.0029 0.2606; neighbours 1 Li at 1.89 Å, 2 Fe at 2.00–2.02 Å, 1 Sn at 2.04 Å
O ×2 at 0.4752 0.5032 0.7650; neighbours 1 Li at 1.96 Å, 2 Fe at 1.99–2.01 Å, 1 Sn at 2.05 Å
O ×2 at 0.5217 0.0034 0.2551; neighbours 1 Li at 1.95 Å, 2 Fe at 2.00–2.07 Å, 1 Sn at 2.04 Å
O ×2 at 0.0115 0.5030 0.7750; neighbours 2 Fe at 1.90–2.06 Å, 1 Li at 2.03 Å, 1 Sn at 2.08 Å
O ×2 at 0.7499 0.7708 0.4915; neighbours 1 Li at 1.97 Å, 2 Fe at 2.02 Å, 1 Sn at 2.04 Å
O ×2 at 0.2348 0.2817 0.9955; neighbours 2 Fe at 1.91–2.04 Å, 1 Li at 2.01 Å, 1 Sn at 2.09 Å
Volume 149.5 Å³ per formula unit, formation energy -579 kcal/mol